## Crystal structure (calculated, ±0.03 eV per atom)

### LiMn3P3O12
Space group P1 (No. 1), 38 atoms in the conventional cell
Cell: a = 6.629 Å, b = 8.410 Å, c = 8.509 Å, α = 89.42 °, β = 70.36 °, γ = 71.37 °
Li ×1 at 0.1239 0.9628 0.0174; neighbours 3 O at 1.97–2.44 Å
Li ×1 at 0.9602 0.4777 0.4895; neighbours 5 O at 2.08–2.24 Å
Mn ×1 at 0.3557 0.0675 0.3870; neighbours 6 O at 1.88–2.28 Å
Mn ×1 at 0.7369 0.2704 0.7388; neighbours 6 O at 2.08–2.40 Å
Mn ×1 at 0.8604 0.3881 0.0617; neighbours 6 O at 1.90–2.20 Å
Mn ×1 at 0.1475 0.6141 0.9331; neighbours 6 O at 1.87–2.21 Å
Mn ×1 at 0.2754 0.7209 0.2778; neighbours 6 O at 2.04–2.53 Å
Mn ×1 at 0.6595 0.9363 0.6089; neighbours 6 O at 1.87–2.28 Å
P ×1 at 0.3633 0.3486 0.1355; neighbours 4 O at 1.51–1.57 Å
P ×1 at 0.7590 0.7140 0.2832; neighbours 4 O at 1.54 Å
P ×1 at 0.8879 0.1317 0.3438; neighbours 4 O at 1.50–1.57 Å
P ×1 at 0.1286 0.8731 0.6555; neighbours 4 O at 1.49–1.57 Å
P ×1 at 0.2521 0.2921 0.7110; neighbours 4 O at 1.53–1.56 Å
P ×1 at 0.6355 0.6569 0.8656; neighbours 4 O at 1.51–1.57 Å
O ×1 at 0.3710 0.1739 0.1898; neighbours 1 P at 1.53 Å, 1 Mn at 1.88 Å
O ×1 at 0.9708 0.7422 0.1547; neighbours 1 P at 1.55 Å, 2 Mn at 1.96–2.53 Å
O ×1 at 0.1923 0.4058 0.0387; neighbours 1 P at 1.57 Å, 2 Mn at 1.94–2.20 Å
O ×1 at 0.7771 0.7318 0.4574; neighbours 1 P at 1.54 Å, 1 Mn at 1.93 Å, 1 Li at 2.16 Å
O ×1 at 0.6990 0.5248 0.7222; neighbours 1 P at 1.51 Å, 1 Mn at 2.08 Å, 1 Li at 2.09 Å
O ×1 at 0.5963 0.3370 0.0082; neighbours 1 P at 1.53 Å, 2 Mn at 2.12–2.17 Å
O ×1 at 0.9016 0.0109 0.6744; neighbours 1 P at 1.54 Å, 2 Mn at 2.09–2.13 Å
O ×1 at 0.8543 0.2745 0.4648; neighbours 1 P at 1.50 Å, 1 Li at 2.08 Å, 1 Mn at 2.20 Å
O ×1 at 0.7504 0.5349 0.2621; neighbours 1 P at 1.54 Å, 1 Mn at 1.90 Å
O ×1 at 0.3187 0.9560 0.5889; neighbours 1 P at 1.57 Å, 2 Mn at 1.93–2.28 Å
O ×1 at 0.5402 0.8376 0.2676; neighbours 1 P at 1.54 Å, 2 Mn at 1.99–2.25 Å
O ×1 at 0.8989 0.1814 0.1665; neighbours 1 P at 1.55 Å, 1 Mn at 1.93 Å, 1 Li at 2.06 Å
O ×1 at 0.1266 0.8237 0.8313; neighbours 1 P at 1.54 Å, 1 Mn at 1.94 Å, 1 Li at 1.97 Å
O ×1 at 0.4684 0.1676 0.7311; neighbours 1 P at 1.54 Å, 2 Mn at 2.01–2.23 Å
O ×1 at 0.6936 0.0537 0.4103; neighbours 1 P at 1.57 Å, 2 Mn at 1.93–2.28 Å
O ×1 at 0.2605 0.4702 0.7340; neighbours 1 P at 1.53 Å, 1 Mn at 1.87 Å
O ×1 at 0.1710 0.7266 0.5371; neighbours 1 P at 1.49 Å, 1 Mn at 2.07 Å
O ×1 at 0.1127 0.9870 0.3161; neighbours 1 P at 1.54 Å, 2 Mn at 2.12–2.19 Å
O ×1 at 0.4003 0.6838 0.0008; neighbours 1 P at 1.54 Å, 2 Mn at 2.18–2.21 Å, 1 Li at 2.44 Å
O ×1 at 0.2803 0.4770 0.2852; neighbours 1 P at 1.51 Å, 1 Mn at 2.04 Å, 1 Li at 2.24 Å
O ×1 at 0.2369 0.2716 0.5365; neighbours 1 P at 1.54 Å, 1 Mn at 1.92 Å, 1 Li at 2.23 Å
O ×1 at 0.8141 0.5967 0.9551; neighbours 1 P at 1.57 Å, 2 Mn at 1.95–2.21 Å
O ×1 at 0.0379 0.2639 0.8381; neighbours 1 P at 1.56 Å, 2 Mn at 1.96–2.40 Å
O ×1 at 0.6315 0.8289 0.8046; neighbours 1 P at 1.53 Å, 1 Mn at 1.87 Å
Volume 210.4 Å³ per formula unit, formation energy -45.97 eV per formula unit

## Crystal structures (±0.07 eV per atom)

BaYbCuTe3
Space group Cmcm (No. 63), 24 atoms in the conventional cell
Cell: a = 4.376 Å, b = 14.644 Å, c = 11.170 Å
Ba ×4 at 0.5000 0.2512 0.2500; neighbours 8 Te at 3.43–3.81 Å, 3 Cu at 3.84–4.17 Å, 2 Ba at 4.38 Å, 2 Yb at 4.59 Å
Yb ×4 at 0.0000 0.0000 0.0000; neighbours 6 Te at 2.98–3.04 Å, 4 Cu at 3.58 Å, 2 Yb at 4.38 Å, 2 Ba at 4.59 Å
Cu ×4 at 0.0000 0.4665 0.2500; neighbours 4 Te at 2.64–2.67 Å, 4 Yb at 3.58 Å, 3 Ba at 3.84–4.17 Å
Te ×8 at 0.0000 0.3628 0.0564; neighbours 1 Cu at 2.64 Å, 2 Yb at 3.04 Å, 3 Ba at 3.48–3.81 Å
Te ×4 at 0.0000 0.0704 0.2500; neighbours 2 Cu at 2.67 Å, 2 Yb at 2.98 Å, 2 Ba at 3.43 Å
Volume 178.9 Å³ per formula unit, formation energy -8.29 eV per formula unit

---

Ac3Zr
Space group Pm-3m (No. 221), 4 atoms in the conventional cell
Cell: a = 5.284 Å
Ac ×3 at 0.0000 0.5000 0.0000; neighbours 4 Zr at 3.74 Å, 14 Ac at 3.74–5.28 Å
Zr ×1 at 0.5000 0.5000 0.5000; neighbours 12 Ac at 3.74 Å
Volume 147.5 Å³ per formula unit, formation energy 1.08 eV per formula unit
Same arrangement of atoms: Pu3Al, LiLa3, Dy3Ga, Pr3Sn

---

Er6Co30P19
Space group P-6 (No. 174), 55 atoms in the conventional cell
Cell: a = 14.625 Å, c = 3.556 Å
Er ×3 at 0.4297 0.3705 0.5000; neighbours 6 P at 2.78–2.82 Å, 12 Co at 2.91–3.29 Å, 2 Er at 3.56 Å
Er ×3 at 0.2374 0.9621 0.0000; neighbours 6 P at 2.78–2.80 Å, 12 Co at 2.88–3.37 Å, 2 Er at 3.56 Å
Co ×3 at 0.5584 0.2397 0.5000; neighbours 5 P at 2.25–2.37 Å, 6 Co at 2.58–2.67 Å, 2 Er at 3.29 Å
Co ×3 at 0.1083 0.0932 0.0000; neighbours 5 P at 2.24–2.37 Å, 6 Co at 2.57–2.67 Å, 2 Er at 3.29 Å
Co ×3 at 0.2595 0.1298 0.5000; neighbours 4 P at 2.21–2.29 Å, 5 Co at 2.52–2.67 Å, 3 Er at 2.91–3.14 Å
Co ×3 at 0.4074 0.2031 0.0000; neighbours 4 P at 2.22–2.29 Å, 5 Co at 2.52–2.67 Å, 3 Er at 2.91–3.14 Å
Co ×3 at 0.5589 0.6209 0.5000; neighbours 4 P at 2.23–2.29 Å, 5 Co at 2.52–2.71 Å, 3 Er at 2.88–3.17 Å
Co ×3 at 0.1097 0.7170 0.0000; neighbours 4 P at 2.24–2.29 Å, 5 Co at 2.55–2.60 Å, 3 Er at 2.93–3.10 Å
Co ×3 at 0.7505 0.9325 0.5000; neighbours 4 P at 2.21–2.29 Å, 5 Co at 2.52–2.66 Å, 3 Er at 2.92–3.14 Å
Co ×3 at 0.9173 0.4019 0.0000; neighbours 4 P at 2.22–2.29 Å, 5 Co at 2.52–2.67 Å, 3 Er at 2.91–3.13 Å
Co ×3 at 0.3609 0.5364 0.5000; neighbours 4 P at 2.14–2.26 Å, 7 Co at 2.52–2.67 Å, 1 Er at 3.05 Å
Co ×3 at 0.3097 0.7767 0.0000; neighbours 5 P at 2.25–2.53 Å, 9 Co at 2.60–3.13 Å, 1 Er at 3.37 Å
P ×3 at 0.1031 0.9839 0.5000; neighbours 6 Co at 2.21–2.37 Å, 2 Er at 2.78 Å
P ×3 at 0.5638 0.3496 0.0000; neighbours 6 Co at 2.22–2.37 Å, 2 Er at 2.78 Å
P ×3 at 0.5903 0.7863 0.5000; neighbours 7 Co at 2.19–2.42 Å, 2 Er at 2.80 Å
P ×3 at 0.0772 0.5468 0.0000; neighbours 7 Co at 2.24–2.29 Å, 2 Er at 2.82 Å
P ×3 at 0.7036 0.6053 0.5000; neighbours 7 Co at 2.24–2.29 Å, 2 Er at 2.80 Å
P ×3 at 0.9624 0.7284 0.0000; neighbours 7 Co at 2.24–2.29 Å, 2 Er at 2.81 Å
P ×1 at 0.3333 0.6667 0.5000; neighbours 9 Co at 2.14–2.53 Å
Volume 658.6 Å³ per formula unit, formation energy -47.20 eV per formula unit

---

BaTbEuSbO6
Space group P4_2/nnm (No. 134), 40 atoms in the conventional cell, origin choice 2
Cell: a = 8.364 Å, c = 8.294 Å
Ba ×4 at 0.7500 0.7500 0.7500; neighbours 12 O at 2.78–3.15 Å
Tb ×4 at 0.0000 0.0000 0.0000; neighbours 6 O at 2.23 Å
Eu ×2 at 0.2500 0.7500 0.2500; neighbours 12 O at 2.58–3.13 Å
Eu ×2 at 0.7500 0.2500 0.2500; neighbours 8 O at 2.76 Å
Sb ×4 at 0.5000 0.5000 0.5000; neighbours 6 O at 1.98 Å
O ×16 at 0.0016 0.7347 0.9683; neighbours 1 Sb at 1.98 Å, 1 Tb at 2.23 Å, 2 Eu at 2.76–3.13 Å, 2 Ba at 2.78–3.15 Å
O ×8 at 0.9680 0.0320 0.7341; neighbours 1 Sb at 1.98 Å, 1 Tb at 2.24 Å, 1 Eu at 2.58 Å, 2 Ba at 2.98 Å
Volume 145.0 Å³ per formula unit, formation energy -29.95 eV per formula unit
Same arrangement of atoms: BaSrTbBiO6, KSrPrBiO6, KLaPrSbO6

---

Dy2MnGe4O12
Space group Cmme (No. 67), 76 atoms in the conventional cell
Cell: a = 13.934 Å, b = 14.079 Å, c = 4.967 Å
Dy ×4 at 0.2500 0.2500 0.0000; neighbours 6 O at 2.20–2.42 Å
Dy ×4 at 0.7500 0.0000 0.0000; neighbours 8 O at 2.34–2.37 Å
Mn ×4 at 0.5000 0.0000 0.0000; neighbours 6 O at 2.12–2.50 Å
Ge ×16 at 0.6123 0.8654 0.4936; neighbours 4 O at 1.71–1.81 Å
O ×8 at 0.5000 0.1317 0.3383; neighbours 2 Ge at 1.77 Å, 1 Mn at 2.50 Å
O ×8 at 0.6238 0.7500 0.3343; neighbours 2 Ge at 1.81 Å, 1 Dy at 2.42 Å
O ×16 at 0.6150 0.0534 0.7632; neighbours 1 Ge at 1.71 Å, 1 Mn at 2.12 Å, 1 Dy at 2.34 Å
O ×16 at 0.1965 0.1325 0.7484; neighbours 1 Ge at 1.73 Å, 2 Dy at 2.20–2.37 Å
Volume 243.6 Å³ per formula unit, formation energy -49.04 eV per formula unit

---

NaMg4Si6O18
Space group C2/c (No. 15), 116 atoms in the conventional cell
Cell: a = 9.750 Å, b = 27.997 Å, c = 5.229 Å, β = 105.88 °
Na ×4 at 0.0000 0.2709 0.7500; neighbours 8 O at 2.31–2.74 Å
Mg ×4 at 0.0000 0.0233 0.7500; neighbours 6 O at 1.95–2.14 Å
Mg ×4 at 0.0000 0.1523 0.7500; neighbours 6 O at 1.98–2.14 Å
Mg ×4 at 0.5000 0.4132 0.7500; neighbours 6 O at 2.07–2.24 Å
Mg ×4 at 0.5000 0.2998 0.7500; neighbours 6 O at 2.01–2.11 Å
Si ×8 at 0.2887 0.0278 0.2460; neighbours 4 O at 1.61 Å
Si ×8 at 0.2866 0.1374 0.2304; neighbours 4 O at 1.61 Å
Si ×8 at 0.2991 0.1924 0.7296; neighbours 4 O at 1.61–1.64 Å
O ×8 at 0.1160 0.0282 0.1601; neighbours 1 Si at 1.62 Å, 3 Mg at 1.97–2.14 Å
O ×8 at 0.1157 0.1432 0.1581; neighbours 1 Si at 1.61 Å, 3 Mg at 2.07–2.14 Å
O ×8 at 0.0679 0.0871 0.6953; neighbours 1 O at 1.58 Å, 3 Mg at 1.95–2.24 Å
O ×8 at 0.1290 0.1985 0.6455; neighbours 1 Si at 1.61 Å, 2 Mg at 1.98–2.11 Å, 1 Na at 2.52 Å
O ×8 at 0.1112 0.2576 0.1940; neighbours 1 Si at 1.64 Å, 1 Mg at 2.01 Å, 1 Na at 2.31 Å
O ×8 at 0.3465 0.0018 0.0203; neighbours 2 Si at 1.61 Å
O ×8 at 0.3398 0.0828 0.2862; neighbours 2 Si at 1.61 Å
O ×8 at 0.3477 0.1602 0.0001; neighbours 2 Si at 1.62–1.63 Å, 1 Na at 2.56 Å
O ×8 at 0.3562 0.1683 0.4966; neighbours 2 Si at 1.62 Å, 1 Na at 2.74 Å
Volume 343.2 Å³ per formula unit, formation energy -84.13 eV per formula unit

---

Cs2NaInH6
Space group Fm-3m (No. 225), 40 atoms in the conventional cell
Cell: a = 8.739 Å
Cs ×8 at 0.7500 0.7500 0.7500; neighbours 12 H at 3.10 Å
Na ×4 at 0.0000 0.5000 0.5000; neighbours 6 H at 2.41 Å
In ×4 at 0.5000 0.0000 0.0000; neighbours 6 H at 1.96 Å
H ×24 at 0.2754 0.0000 0.0000; neighbours 1 In at 1.96 Å, 1 Na at 2.41 Å, 4 Cs at 3.10 Å
Volume 166.8 Å³ per formula unit, formation energy -1.77 eV per formula unit
Same arrangement of atoms: Rb2KGaBr6, K2TlIrF6, K2TlAlF6, Sr2GdBiO6

---

HfPt2Al
Space group P6_3/mmc (No. 194), 8 atoms in the conventional cell
Cell: a = 4.553 Å, c = 7.721 Å
Hf ×2 at 0.0000 0.0000 0.0000; neighbours 6 Pt at 2.70 Å, 6 Al at 3.26 Å, 2 Hf at 3.86 Å
Al ×2 at 0.3333 0.6667 0.2500; neighbours 8 Pt at 2.54–2.94 Å, 6 Hf at 3.26 Å
Pt ×4 at 0.3333 0.6667 0.5793; neighbours 4 Al at 2.54–2.94 Å, 4 Pt at 2.64–2.90 Å, 3 Hf at 2.70 Å
Volume 69.3 Å³ per formula unit, formation energy -3.44 eV per formula unit